# Relaxed crystal structures (computed, from a machine-learned potential, ±4 kJ/mol per atom)

La2HfO5
Space group C2/c (No. 15), 32 atoms in the conventional cell
Cell: a = 11.684 Å, b = 5.602 Å, c = 7.859 Å, β = 110.43 °
La ×8 at 0.3288 0.0275 0.1675
Hf ×4 at 0.5000 0.5000 0.5000
O ×8 at 0.3626 0.7463 0.9646
O ×8 at 0.3530 0.7425 0.3976
O ×4 at 0.5000 0.3634 0.2500
Volume 120.5 Å³ per formula unit, formation energy −2927 kJ/mol

LiVSiO5
Space group Pmc2_1 (No. 26), 32 atoms in the conventional cell
Cell: a = 8.844 Å, b = 4.395 Å, c = 9.190 Å
Li ×2 at 0.5000 0.6521 0.9882
Li ×2 at 0.0000 0.0150 0.2605
V ×2 at 0.5000 0.9506 0.7080
V ×2 at 0.0000 0.5835 0.5020
Si ×4 at 0.7499 0.4879 0.7520
O ×2 at 0.5000 0.7747 0.5558
O ×4 at 0.6392 0.7364 0.8279
O ×4 at 0.6451 0.2389 0.6681
O ×4 at 0.8576 0.2988 0.8620
O ×4 at 0.8587 0.6817 0.6436
O ×2 at 0.0000 0.2210 0.4956
Volume 89.3 Å³ per formula unit, formation energy −2019 kJ/mol

OsVO3
Space group Cm (No. 8), 10 atoms in the conventional cell
Cell: a = 5.192 Å, b = 6.032 Å, c = 3.995 Å, β = 103.48 °
V ×2 at 0.0761 0.0000 0.7369
Os ×2 at 0.4659 0.0000 0.5324
O ×4 at 0.7664 0.7826 0.5980
O ×2 at 0.4257 0.0000 0.0351
Volume 60.8 Å³ per formula unit, formation energy −500 kJ/mol

CoUO4
Space group Imma (No. 74), 24 atoms in the conventional cell
Cell: a = 6.480 Å, b = 6.935 Å, c = 6.474 Å
U ×4 at 0.0000 0.7500 0.4667
Co ×4 at 0.0000 0.0000 0.0000
O ×8 at 0.0000 0.5244 0.6957
O ×8 at 0.3002 0.7500 0.4684
Volume 72.7 Å³ per formula unit, formation energy −1515 kJ/mol

Ag2Te
Space group Cmce (No. 64), 12 atoms in the conventional cell
Cell: a = 4.997 Å, b = 7.449 Å, c = 7.423 Å
Ag ×8 at 0.0000 0.8553 0.3605
Te ×4 at 0.0000 0.0000 0.0000
Volume 69.1 Å³ per formula unit, formation energy −18 kJ/mol

Li9Co5Mn2O16
Space group Cm (No. 8), 64 atoms in the conventional cell
Cell: a = 9.496 Å, b = 2.802 Å, c = 19.772 Å, β = 99.36 °
Li ×2 at 0.7688 0.0000 0.0721
Li ×2 at 0.7706 0.5000 0.1996
Li ×2 at 0.7484 0.0000 0.3139
Li ×2 at 0.7467 0.5000 0.4388
Li ×2 at 0.2452 0.5000 0.5612
Li ×2 at 0.2417 0.0000 0.6835
Li ×2 at 0.2394 0.5000 0.8065
Li ×2 at 0.2392 0.0000 0.9253
Li ×2 at 0.0123 0.0000 0.2563
Mn ×2 at 0.9996 0.0000 0.9970
Mn ×2 at 0.0247 0.5000 0.1353
Co ×2 at 0.9981 0.5000 0.3758
Co ×2 at 0.9972 0.0000 0.5008
Co ×2 at 0.9938 0.5000 0.6232
Co ×2 at 0.9906 0.0000 0.7455
Co ×2 at 0.9862 0.5000 0.8677
O ×2 at 0.1037 0.5000 0.9593
O ×2 at 0.6312 0.5000 0.0988
O ×2 at 0.6340 0.0000 0.2162
O ×2 at 0.1128 0.0000 0.3523
O ×2 at 0.1067 0.5000 0.4696
O ×2 at 0.1040 0.0000 0.5919
O ×2 at 0.1009 0.5000 0.7140
O ×2 at 0.0965 0.0000 0.8362
O ×2 at 0.9069 0.0000 0.1574
O ×2 at 0.8871 0.5000 0.2944
O ×2 at 0.8913 0.0000 0.4110
O ×2 at 0.8869 0.5000 0.5327
O ×2 at 0.8835 0.0000 0.6549
O ×2 at 0.3812 0.0000 0.7773
O ×2 at 0.3722 0.5000 0.8966
O ×2 at 0.8979 0.5000 0.0350
Volume 259.5 Å³ per formula unit, formation energy −5782 kJ/mol

* * *

# Relaxed crystal structure (±0.05 eV per atom)

CaMnAl4H5SiP3O20
Space group P1 (No. 1), 70 atoms in the conventional cell
Cell: a = 7.429 Å, b = 11.730 Å, c = 11.758 Å, α = 63.76 °, β = 74.86 °, γ = 74.70 °
Ca: neighbours 8 O at 2.24–3.12 Å
Mn: neighbours 1 H at 1.57 Å, 4 O at 1.91–2.38 Å
Al: neighbours 2 to 5 O at 1.71–2.02 Å, 0 to 2 H at 1.56–1.73 Å
Si: neighbours 1 H at 1.46 Å, 3 O at 1.62–1.65 Å
P: neighbours 3 to 4 O at 1.50–1.60 Å, 0 to 1 P at 2.22 Å
H: neighbours 0 to 1 O at 0.96 Å, 0 to 1 Si at 1.46 Å, 0 to 1 Mn at 1.57 Å, 0 to 2 Al at 1.56–1.73 Å
O: neighbours 0 to 1 P at 1.50–1.60 Å, 0 to 2 Al at 1.71–2.02 Å, 0 to 1 O at 1.21–1.46 Å, 0 to 2 Ca at 2.24–3.12 Å, 0 to 1 Si at 1.62–1.65 Å, 0 to 1 Mn at 1.91–2.38 Å, 0 to 1 H at 0.96 Å
Volume 437.0 Å³ per formula unit, formation energy -66.89 eV per formula unit